Relaxed crystal structures (computed, machine-learned potential, ±0.03 eV per atom)

### MgV4O8
Space group P1 (No. 1), 13 atoms in the conventional cell
Cell: a = 4.985 Å, b = 5.401 Å, c = 5.847 Å, α = 74.96 °, β = 89.86 °, γ = 64.18 °
Mg ×1; neighbours 6 O at 1.95–2.23 Å
V ×1; neighbours 6 O at 1.88–2.15 Å, 1 V at 2.87 Å
V ×1; neighbours 6 O at 1.93–2.05 Å, 3 V at 2.55–2.87 Å
V ×1; neighbours 6 O at 1.82–2.26 Å, 1 V at 2.55 Å
V ×1; neighbours 6 O at 1.66–2.36 Å, 1 V at 2.76 Å
O ×1; neighbours 2 V at 1.82–1.88 Å, 1 Mg at 1.98 Å
O ×1; neighbours 3 V at 1.93–2.00 Å, 1 Mg at 2.02 Å
O ×1; neighbours 4 V at 1.84–2.36 Å
O ×1; neighbours 1 Mg at 1.95 Å, 3 V at 1.97–2.09 Å
O ×1; neighbours 3 V at 1.93–2.04 Å, 1 Mg at 2.09 Å
O ×1; neighbours 4 V at 1.94–2.26 Å, 1 Mg at 2.20 Å
O ×1; neighbours 2 V at 1.66–2.08 Å, 1 Mg at 2.23 Å
O ×1; neighbours 3 V at 1.88–1.96 Å
Volume 135.8 Å³ per formula unit, formation energy -32.85 eV per formula unit

### MgV4O10
Space group Pm (No. 6), 15 atoms in the conventional cell
Cell: a = 6.454 Å, b = 3.654 Å, c = 7.466 Å, β = 92.50 °
Mg ×1; neighbours 6 O at 1.94–2.41 Å
V ×1; neighbours 6 O at 1.64–2.51 Å
V ×1; neighbours 6 O at 1.63–2.26 Å
V ×1; neighbours 6 O at 1.70–2.22 Å
V ×1; neighbours 6 O at 1.65–2.30 Å
O ×1; neighbours 3 V at 1.93–2.17 Å, 1 Mg at 2.04 Å
O ×1; neighbours 3 V at 1.87–1.91 Å
O ×1; neighbours 2 V at 1.64–2.06 Å
O ×1; neighbours 2 V at 1.67–2.01 Å
O ×1; neighbours 2 V at 1.70–2.51 Å, 2 Mg at 2.13 Å
O ×1; neighbours 2 V at 1.65–2.06 Å
O ×1; neighbours 4 V at 1.87–2.30 Å
O ×1; neighbours 1 V at 1.65 Å, 2 Mg at 2.41 Å
O ×1; neighbours 1 V at 1.63 Å, 1 Mg at 1.94 Å
O ×1; neighbours 4 V at 1.94–2.22 Å
Volume 175.9 Å³ per formula unit, formation energy -36.86 eV per formula unit

### MgV4O8
Space group C2 (No. 5), 26 atoms in the conventional cell
Cell: a = 10.124 Å, b = 5.841 Å, c = 5.941 Å, β = 125.26 °
Mg ×2; neighbours 6 O at 2.05–2.27 Å
V ×4; neighbours 6 O at 1.68–2.41 Å, 1 V at 2.76 Å
V ×2; neighbours 6 O at 1.95–2.06 Å, 3 V at 2.76–2.87 Å
V ×2; neighbours 6 O at 2.03–2.08 Å, 1 V at 2.87 Å
O ×4; neighbours 3 V at 1.93–2.04 Å, 1 Mg at 2.27 Å
O ×4; neighbours 3 V at 1.96–2.03 Å, 1 Mg at 2.05 Å
O ×4; neighbours 3 V at 1.96–2.08 Å, 1 Mg at 2.09 Å
O ×4; neighbours 3 V at 1.68–2.41 Å
Volume 143.4 Å³ per formula unit, formation energy -32.98 eV per formula unit

### Mg8V5O16
Space group P-1 (No. 2), 29 atoms in the conventional cell
Cell: a = 5.926 Å, b = 5.944 Å, c = 10.088 Å, α = 89.77 °, β = 73.34 °, γ = 60.12 °
Mg ×2; neighbours 4 O at 1.95–1.98 Å
Mg ×1; neighbours 6 O at 2.02 Å
Mg ×2; neighbours 6 O at 2.01–2.12 Å
Mg ×1; neighbours 6 O at 2.07–2.12 Å
Mg ×1; neighbours 6 O at 2.09–2.14 Å
Mg ×1; neighbours 6 O at 2.11–2.13 Å
V ×2; neighbours 6 O at 1.98–2.15 Å
V ×2; neighbours 6 O at 1.91–2.12 Å
V ×1; neighbours 6 O at 1.90–1.98 Å
O ×2; neighbours 1 Mg at 1.97 Å, 3 V at 1.98–2.05 Å
O ×2; neighbours 2 Mg at 1.95–2.05 Å, 2 V at 1.96–1.98 Å
O ×2; neighbours 2 V at 1.91–2.03 Å, 2 Mg at 1.97–2.01 Å
O ×2; neighbours 2 V at 2.01–2.11 Å, 3 Mg at 2.03–2.14 Å
O ×2; neighbours 2 V at 1.90–2.01 Å, 2 Mg at 1.98–2.06 Å
O ×2; neighbours 1 V at 2.00 Å, 4 Mg at 2.02–2.13 Å
O ×2; neighbours 1 V at 1.99 Å, 4 Mg at 2.03–2.13 Å
O ×2; neighbours 4 Mg at 2.07–2.12 Å, 2 V at 2.12–2.15 Å
Volume 291.0 Å³ per formula unit, formation energy -82.24 eV per formula unit

### Mg3V2O6
Space group P1 (No. 1), 44 atoms in the conventional cell
Cell: a = 5.819 Å, b = 5.980 Å, c = 14.819 Å, α = 89.40 °, β = 89.49 °, γ = 61.56 °
Mg ×1; neighbours 5 O at 1.92–2.21 Å
Mg ×1; neighbours 5 O at 1.91–2.20 Å
Mg ×1; neighbours 4 O at 1.96–2.00 Å
Mg ×1; neighbours 6 O at 2.00–2.14 Å
Mg ×1; neighbours 5 O at 1.88–2.24 Å
Mg ×1; neighbours 5 O at 1.92–2.19 Å
Mg ×1; neighbours 6 O at 1.98–2.17 Å
Mg ×1; neighbours 4 O at 1.86–2.03 Å
Mg ×1; neighbours 6 O at 1.98–2.26 Å
Mg ×1; neighbours 4 O at 1.87–2.06 Å
Mg ×1; neighbours 6 O at 1.98–2.24 Å
Mg ×1; neighbours 4 O at 1.86–2.12 Å
V ×1; neighbours 6 O at 1.97–2.11 Å
V ×1; neighbours 6 O at 1.96–2.14 Å
V ×1; neighbours 6 O at 1.93–2.20 Å
V ×1; neighbours 6 O at 1.96–2.13 Å
V ×1; neighbours 6 O at 1.90–2.18 Å
V ×1; neighbours 6 O at 1.96–2.21 Å
V ×1; neighbours 6 O at 1.95–2.18 Å
V ×1; neighbours 6 O at 1.92–2.21 Å
O ×1; neighbours 2 Mg at 2.02–2.04 Å, 3 V at 2.11–2.14 Å
O ×1; neighbours 3 Mg at 2.04–2.14 Å, 2 V at 2.09–2.11 Å
O ×1; neighbours 2 V at 1.96 Å, 2 Mg at 2.00–2.03 Å
O ×1; neighbours 2 Mg at 1.92–2.03 Å, 2 V at 1.95–1.98 Å
O ×1; neighbours 1 Mg at 1.97 Å, 3 V at 2.02–2.08 Å
O ×1; neighbours 2 V at 1.98–2.07 Å, 2 Mg at 1.99–2.00 Å
O ×1; neighbours 2 Mg at 1.88–2.04 Å, 2 V at 1.98–2.05 Å
O ×1; neighbours 2 V at 1.93–2.08 Å, 2 Mg at 1.96–2.09 Å
O ×1; neighbours 2 V at 1.99–2.18 Å, 3 Mg at 2.01–2.21 Å
O ×1; neighbours 2 Mg at 1.92–2.03 Å, 2 V at 1.96 Å
O ×1; neighbours 2 V at 1.97–2.00 Å, 2 Mg at 1.97–2.09 Å
O ×1; neighbours 2 Mg at 2.03–2.15 Å, 3 V at 2.05–2.20 Å
O ×1; neighbours 2 Mg at 1.87–2.02 Å, 2 V at 1.96–1.99 Å
O ×1; neighbours 3 Mg at 2.01–2.06 Å, 2 V at 2.04–2.18 Å
O ×1; neighbours 2 Mg at 1.86–1.98 Å, 2 V at 1.97 Å
O ×1; neighbours 2 V at 1.98–2.21 Å, 3 Mg at 2.03–2.17 Å
O ×1; neighbours 3 Mg at 2.01–2.06 Å, 2 V at 2.10–2.13 Å
O ×1; neighbours 3 Mg at 1.91–2.06 Å, 1 V at 1.92 Å
O ×1; neighbours 2 Mg at 2.06–2.19 Å, 3 V at 2.08–2.14 Å
O ×1; neighbours 3 Mg at 1.88–1.99 Å, 1 V at 1.90 Å
O ×1; neighbours 3 Mg at 1.86–1.98 Å, 1 V at 1.95 Å
O ×1; neighbours 3 Mg at 1.96–2.02 Å, 1 V at 2.01 Å
O ×1; neighbours 2 V at 2.05–2.21 Å, 4 Mg at 2.12–2.26 Å
O ×1; neighbours 4 Mg at 2.10–2.24 Å, 2 V at 2.12–2.18 Å
Volume 113.3 Å³ per formula unit, formation energy -30.23 eV per formula unit

### MgV6O15
Space group Cm (No. 8), 44 atoms in the conventional cell
Cell: a = 15.968 Å, b = 3.666 Å, c = 10.040 Å, β = 110.60 °
Mg ×2; neighbours 5 O at 1.95–2.13 Å
V ×2; neighbours 6 O at 1.58–2.39 Å
V ×2; neighbours 6 O at 1.61–2.23 Å
V ×2; neighbours 6 O at 1.57–2.66 Å
V ×2; neighbours 6 O at 1.57–2.29 Å
V ×2; neighbours 6 O at 1.62–2.25 Å
V ×2; neighbours 6 O at 1.57–2.67 Å
O ×2; neighbours 4 V at 1.89–2.39 Å
O ×2; neighbours 2 V at 1.58–2.66 Å
O ×2; neighbours 3 V at 1.91–1.94 Å
O ×2; neighbours 3 V at 1.92–2.02 Å, 1 Mg at 2.08 Å
O ×2; neighbours 3 V at 1.86–2.03 Å
O ×2; neighbours 1 V at 1.57 Å
O ×2; neighbours 1 V at 1.57 Å
O ×2; neighbours 1 V at 1.62 Å, 1 Mg at 2.01 Å
O ×2; neighbours 2 V at 1.94–2.13 Å, 2 Mg at 1.95 Å
O ×2; neighbours 1 V at 1.57 Å
O ×2; neighbours 3 V at 1.84–1.97 Å
O ×2; neighbours 3 V at 1.92–2.05 Å, 1 Mg at 2.13 Å
O ×2; neighbours 3 V at 1.91–1.97 Å
O ×2; neighbours 2 V at 1.61–2.67 Å
O ×2; neighbours 4 V at 1.90–2.25 Å
Volume 275.0 Å³ per formula unit, formation energy -52.74 eV per formula unit


Isostructural Mg6ZV, Z = Y, Zr, Nb and Cd, Amm2 (No. 38) (±0.05 eV/atom)

| compound | a (Å) | b (Å) | c (Å) | volume per formula unit (Å³) | formation energy (eV/atom) |
| --- | --- | --- | --- | --- | --- |
| Mg6YV | 5.059 | 6.407 | 11.323 | 183.5 | 0.154 |
| Mg6ZrV | 4.934 | 6.191 | 11.123 | 169.9 | 0.172 |
| Mg6NbV | 4.825 | 6.013 | 11.034 | 160.1 | 0.235 |
| Mg6CdV | 4.973 | 6.237 | 10.767 | 167.0 | 0.129 |